## Crystal structure (computed, from a machine-learned potential, ±0.03 eV/atom)

### Li2CuP2O7
Space group P-1 (No. 2), 24 atoms in the conventional cell
Cell: a = 5.463 Å, b = 6.087 Å, c = 8.627 Å, α = 108.46 °, β = 95.09 °, γ = 104.96 °
Li ×2 at 0.1521 0.7558 0.9686; neighbours 3 O at 1.92–1.95 Å
Li ×2 at 0.2834 0.1995 0.7695; neighbours 4 O at 1.94–2.02 Å
Cu ×2 at 0.1172 0.6111 0.3778; neighbours 5 O at 1.92–2.35 Å
P ×2 at 0.2485 0.1528 0.4099; neighbours 4 O at 1.49–1.58 Å
P ×2 at 0.6202 0.6972 0.8757; neighbours 4 O at 1.50–1.62 Å
O ×2 at 0.0797 0.8893 0.3297; neighbours 1 P at 1.52 Å, 1 Cu at 1.92 Å, 1 Li at 1.95 Å
O ×2 at 0.0675 0.3153 0.4305; neighbours 1 P at 1.55 Å, 2 Cu at 1.95–2.00 Å
O ×2 at 0.3503 0.5488 0.8688; neighbours 1 P at 1.50 Å, 2 Li at 1.92–1.94 Å
O ×2 at 0.1856 0.4462 0.1603; neighbours 1 P at 1.53 Å, 1 Li at 1.94 Å, 1 Cu at 1.95 Å
O ×2 at 0.2715 0.0853 0.9657; neighbours 1 P at 1.51 Å, 2 Li at 1.95–2.02 Å
O ×2 at 0.5679 0.7872 0.4336; neighbours 1 P at 1.49 Å, 1 Li at 2.01 Å, 1 Cu at 2.35 Å
O ×2 at 0.5864 0.7949 0.7233; neighbours 2 P at 1.58–1.62 Å
Volume 129.1 Å³ per formula unit, formation energy -2.314 eV/atom